Coordination of B by O alone, 9366 crystal sites (calculated)

- 3: share 72%
- 4: share 27%
- other: share 1%

Coordination of B by S alone, 115 crystal sites

3: share 60%. 4: share 40%.

Coordination of B by Se alone, 87 crystal sites

neighbours,share
3,66%
4,34%